Crystal structures (calculated, from a machine-learned potential, ±0.05 eV per atom)

### KNdZrTiO6
Space group F-43m (No. 216), 40 atoms in the conventional cell
Cell: a = 7.964 Å
K ×4 at 0.0000 0.5000 0.5000; neighbours 12 O at 2.82 Å
Nd ×4 at 0.0000 0.0000 0.5000; neighbours 12 O at 2.82 Å
Zr ×4 at 0.2500 0.2500 0.2500; neighbours 6 O at 2.05 Å
Ti ×4 at 0.2500 0.2500 0.7500; neighbours 6 O at 1.93 Å
O ×24 at 0.9925 0.2500 0.2500; neighbours 1 Ti at 1.93 Å, 1 Zr at 2.05 Å, 2 Nd at 2.82 Å, 2 K at 2.82 Å
Volume 126.3 Å³ per formula unit, formation energy -33.00 eV per formula unit
Same arrangement of atoms: SrFeSnNbO6, NaBaEuFeO6, BaSrHfSnO6, BaCaHfNbO6

### SrEuZr4O12
Space group P1 (No. 1), 18 atoms in the conventional cell
Cell: a = 5.484 Å, b = 6.081 Å, c = 7.983 Å, α = 90.77 °, β = 90.28 °, γ = 92.28 °
Sr ×1 at 0.0089 0.9141 0.5029; neighbours 9 O at 2.42–3.13 Å
Eu ×1 at 0.5168 0.5954 0.9910; neighbours 8 O at 2.28–2.58 Å
Zr ×1 at 0.0018 0.4514 0.2526; neighbours 6 O at 1.99–2.36 Å
Zr ×1 at 0.0194 0.4666 0.7456; neighbours 6 O at 1.99–2.33 Å
Zr ×1 at 0.4919 0.0374 0.7531; neighbours 6 O at 1.99–2.31 Å
Zr ×1 at 0.4920 0.0522 0.2488; neighbours 6 O at 1.99–2.37 Å
O ×1 at 0.2974 0.7144 0.2607; neighbours 2 Zr at 2.23–2.28 Å, 1 Eu at 2.58 Å, 1 Sr at 2.80 Å
O ×1 at 0.6605 0.3417 0.1945; neighbours 2 Zr at 2.01 Å, 1 Eu at 2.41 Å
O ×1 at 0.6836 0.3276 0.8080; neighbours 2 Zr at 2.06 Å, 1 Eu at 2.38 Å
O ×1 at 0.3090 0.7147 0.7402; neighbours 2 Zr at 2.15–2.17 Å, 1 Eu at 2.43 Å, 1 Sr at 2.82 Å
O ×1 at 0.7831 0.7754 0.2229; neighbours 2 Zr at 2.36 Å, 1 Eu at 2.56 Å, 1 Sr at 2.66 Å
O ×1 at 0.1605 0.1669 0.2835; neighbours 2 Zr at 1.99 Å, 1 Sr at 2.47 Å
O ×1 at 0.1773 0.1799 0.7146; neighbours 2 Zr at 1.99 Å, 1 Sr at 2.47 Å
O ×1 at 0.7822 0.7732 0.7761; neighbours 2 Zr at 2.31 Å, 1 Eu at 2.49 Å, 1 Sr at 2.65 Å
O ×1 at 0.1075 0.5014 0.0071; neighbours 2 Zr at 2.07–2.15 Å, 1 Eu at 2.30 Å
O ×1 at 0.9664 0.5157 0.4983; neighbours 2 Zr at 2.01–2.02 Å, 1 Sr at 2.42 Å
O ×1 at 0.4743 0.9662 0.0040; neighbours 2 Zr at 2.02–2.06 Å, 1 Eu at 2.28 Å
O ×1 at 0.5730 0.0116 0.4964; neighbours 2 Zr at 2.04–2.10 Å, 2 Sr at 2.49–3.13 Å
Volume 266.0 Å³ per formula unit, formation energy -55.11 eV per formula unit

### Tb2Zr2O7
Space group Fd-3m (No. 227), 88 atoms in the conventional cell, origin choice 2
Cell: a = 10.486 Å
Tb ×16 at 0.0000 0.0000 0.5000; neighbours 8 O at 2.27–2.50 Å
Zr ×16 at 0.7500 0.7500 0.0000; neighbours 6 O at 2.08 Å
O ×8 at 0.8750 0.8750 0.3750; neighbours 4 Tb at 2.27 Å
O ×48 at 0.1607 0.8750 0.3750; neighbours 2 Zr at 2.08 Å, 2 Tb at 2.50 Å
Volume 144.1 Å³ per formula unit, formation energy -42.10 eV per formula unit
Same arrangement of atoms: Eu2Hf2O7, Nd2Sn2O7, Y2Pt2Se7, Y2Ge2O7

### Sc2CuHg
Space group Imm2 (No. 44), 8 atoms in the conventional cell
Cell: a = 3.446 Å, b = 7.996 Å, c = 5.896 Å
Sc ×4 at 0.0000 0.7030 0.8286; neighbours 3 Cu at 2.72–2.87 Å, 3 Hg at 2.93–2.98 Å, 7 Sc at 3.25–3.50 Å
Cu ×2 at 0.5000 0.5000 0.6006; neighbours 6 Sc at 2.72–2.87 Å, 2 Hg at 2.73 Å
Hg ×2 at 0.0000 0.5000 0.2423; neighbours 2 Cu at 2.73 Å, 6 Sc at 2.93–2.98 Å
Volume 81.2 Å³ per formula unit, formation energy -0.80 eV per formula unit

---

Crystal structures (±0.07 eV/atom)

### Mo2H26C8N2O5F6
Space group Pca2_1 (No. 29), 196 atoms in the conventional cell
Cell: a = 10.681 Å, b = 13.534 Å, c = 11.796 Å
Mo ×4 at 0.9561 0.2146 0.2536
Mo ×4 at 0.5723 0.2822 0.2440
H ×4 at 0.4238 0.4717 0.1126
H ×4 at 0.6392 0.6618 0.0462
H ×4 at 0.1200 0.7439 0.4823
H ×4 at 0.7867 0.8557 0.3646
H ×4 at 0.8769 0.9266 0.1222
H ×4 at 0.8884 0.0715 0.5265
H ×4 at 0.2854 0.5626 0.3902
H ×4 at 0.1189 0.9363 0.4900
H ×4 at 0.4010 0.0300 0.6231
H ×4 at 0.7469 0.8385 0.6146
H ×4 at 0.1234 0.4466 0.3633
H ×4 at 0.9071 0.8553 0.4698
H ×4 at 0.3990 0.5676 0.0103
H ×4 at 0.1182 0.0252 0.3772
H ×4 at 0.5971 0.6494 0.4645
H ×4 at 0.1035 0.0455 0.8698
H ×4 at 0.2349 0.3493 0.3781
H ×4 at 0.7668 0.0696 0.8797
H ×4 at 0.3983 0.4675 0.4115
H ×4 at 0.3718 0.1593 0.0072
H ×4 at 0.8477 0.5693 0.6533
H ×4 at 0.2256 0.9442 0.1349
H ×4 at 0.6233 0.4379 0.0167
H ×4 at 0.6959 0.4385 0.6340
H ×4 at 0.7510 0.2471 0.4184
H ×4 at 0.7759 0.6565 0.1341
C ×4 at 0.6672 0.6045 0.4221
C ×4 at 0.3370 0.9822 0.5770
C ×4 at 0.6451 0.4813 0.5713
C ×4 at 0.3317 0.5165 0.4527
C ×4 at 0.6557 0.9011 0.9198
C ×4 at 0.7967 0.6136 0.5919
C ×4 at 0.6837 0.8849 0.5656
C ×4 at 0.8240 0.0210 0.9314
N ×4 at 0.2397 0.0440 0.9986
N ×4 at 0.2352 0.4541 0.5095
O ×4 at 0.4754 0.7111 0.6072
O ×4 at 0.8881 0.8051 0.7692
O ×4 at 0.9407 0.6898 0.3183
O ×4 at 0.5985 0.2011 0.8892
O ×4 at 0.3326 0.7246 0.9141
F ×4 at 0.6431 0.4128 0.2486
F ×4 at 0.7405 0.2449 0.7069
F ×4 at 0.5608 0.1425 0.2611
F ×4 at 0.5321 0.2291 0.5829
F ×4 at 0.5889 0.0821 0.7106
F ×4 at 0.9606 0.3549 0.2519
Volume 426.3 Å³ per formula unit, formation energy -0.818 eV/atom

### Ni3P4N2O16
Space group P2_1/c (No. 14), 50 atoms in the conventional cell
Cell: a = 9.274 Å, b = 7.671 Å, c = 9.014 Å, β = 94.58 °
Ni ×2 at 0.0000 0.5000 0.5000
Ni ×4 at 0.8664 0.6260 0.0009
P ×4 at 0.1002 0.7135 0.7809
P ×4 at 0.7178 0.5700 0.2824
N ×4 at 0.4426 0.5189 0.5250
O ×4 at 0.8271 0.6347 0.4039
O ×4 at 0.1280 0.6156 0.3539
O ×4 at 0.0410 0.5756 0.8847
O ×4 at 0.0102 0.7154 0.6324
O ×4 at 0.2538 0.6303 0.7424
O ×4 at 0.5591 0.5747 0.3401
O ×4 at 0.7402 0.5112 0.8814
O ×4 at 0.7092 0.6686 0.1406
Volume 319.6 Å³ per formula unit, formation energy -1.459 eV/atom

### UH10N2O7
Space group Pbcn (No. 60), 80 atoms in the conventional cell
Cell: a = 5.725 Å, b = 11.449 Å, c = 11.684 Å
U ×4 at 0.0000 0.5000 0.0000
H ×8 at 0.2280 0.4603 0.7613
H ×8 at 0.3365 0.5780 0.8071
H ×8 at 0.3572 0.7046 0.0343
H ×8 at 0.4821 0.5828 0.0847
H ×8 at 0.5804 0.7438 0.8016
N ×8 at 0.3311 0.6190 0.0549
O ×8 at 0.8398 0.6256 0.9479
O ×8 at 0.1607 0.6141 0.1424
O ×8 at 0.2648 0.5042 0.8320
O ×4 at 0.5000 0.6900 0.7500
Volume 191.5 Å³ per formula unit, formation energy -1.180 eV/atom